# Isostructural ZPt2Ge2, Z = La, Ce, Pr, Nd, Sm, Eu and Tb, P4/nmm (No. 129) (computed, from a machine-learned potential, ±5 kJ/mol per atom)

| compound | a (Å) | c (Å) | Z–Ge distance (Å) | formation energy from the elements (kJ/mol) |
| --- | --- | --- | --- | --- |
| LaPt2Ge2 | 4.359 | 9.954 | 3.28 | -481 |
| CePt2Ge2 | 4.314 | 9.920 | 3.27 | -482 |
| PrPt2Ge2 | 4.317 | 9.934 | 3.26 | -478 |
| NdPt2Ge2 | 4.303 | 9.942 | 3.26 | -473 |
| SmPt2Ge2 | 4.279 | 9.966 | 3.25 | -464 |
| EuPt2Ge2 | 4.337 | 9.992 | 3.28 | -402 |
| TbPt2Ge2 | 4.222 | 10.092 | 3.20 | -446 |

---

# Relaxed crystal structures (±0.05 eV/atom)

### LiPt2Ge
Space group I4/mmm (No. 139), 8 atoms in the conventional cell
Cell: a = 3.940 Å, c = 6.939 Å
Li ×2 at 0.5000 0.5000 0.5000; neighbours 8 Pt at 2.63 Å, 4 Ge at 2.79 Å
Ge ×2 at 0.5000 0.5000 0.0000; neighbours 8 Pt at 2.63 Å, 4 Li at 2.79 Å
Pt ×4 at 0.5000 0.0000 0.2500; neighbours 4 Ge at 2.63 Å, 4 Li at 2.63 Å, 4 Pt at 2.79 Å
Volume 53.9 Å³ per formula unit, formation energy -0.565 eV/atom
Same arrangement of atoms: BaSrCa2, FeRh2Sb, NaYPb2, MnPd2Au

### Fe5O8
Space group F-43m (No. 216), 52 atoms in the conventional cell
Cell: a = 8.298 Å
Fe ×16 at 0.6208 0.6208 0.6208; neighbours 6 O at 1.94–2.05 Å
Fe ×4 at 0.0000 0.0000 0.0000; neighbours 4 O at 1.90 Å
O ×16 at 0.8678 0.8678 0.8678; neighbours 4 Fe at 1.90–2.05 Å
O ×16 at 0.3873 0.8873 0.8873; neighbours 3 Fe at 1.94 Å
Volume 142.8 Å³ per formula unit, formation energy -1.486 eV/atom
Same arrangement of atoms: Co5O8